Relaxed crystal structures (computed, machine-learned potential, ±0.03 eV/atom)

### BaSrLaWO6
Space group P1 (No. 1), 40 atoms in the conventional cell
Cell: a = 8.429 Å, b = 8.464 Å, c = 8.597 Å, α = 90.25 °, β = 90.86 °, γ = 90.03 °
Ba ×1 at 0.0009 0.0190 0.9968; neighbours 10 O at 2.77–3.05 Å
Ba ×1 at 0.5005 0.4890 0.5028; neighbours 12 O at 2.71–3.52 Å
Ba ×1 at 0.4989 0.9964 0.0028; neighbours 12 O at 2.61–3.58 Å
Ba ×1 at 0.0018 0.5174 0.0019; neighbours 12 O at 2.67–3.48 Å
Sr ×1 at 0.0012 0.4981 0.4965; neighbours 8 O at 2.48–3.09 Å
Sr ×1 at 0.4989 0.4801 0.9983; neighbours 6 O at 2.52–2.79 Å
Sr ×1 at 0.5062 0.9675 0.4975; neighbours 10 O at 2.59–3.33 Å
Sr ×1 at 0.0012 0.0365 0.5027; neighbours 8 O at 2.53–3.29 Å
La ×1 at 0.7549 0.7504 0.2502; neighbours 6 O at 2.32–2.42 Å
La ×1 at 0.2461 0.7516 0.7490; neighbours 6 O at 2.32–2.42 Å
La ×1 at 0.2550 0.2504 0.2531; neighbours 6 O at 2.34–2.44 Å
La ×1 at 0.7457 0.2505 0.7488; neighbours 6 O at 2.34–2.43 Å
W ×1 at 0.2503 0.2515 0.7479; neighbours 6 O at 1.91–2.02 Å
W ×1 at 0.7504 0.2510 0.2531; neighbours 6 O at 1.92–2.03 Å
W ×1 at 0.7499 0.7495 0.7464; neighbours 6 O at 1.91–2.02 Å
W ×1 at 0.2508 0.7502 0.2535; neighbours 6 O at 1.93–2.02 Å
O ×1 at 0.0277 0.2884 0.7852; neighbours 1 W at 1.93 Å, 1 La at 2.41 Å, 2 Ba at 2.69–2.93 Å, 2 Sr at 3.06–3.23 Å
O ×1 at 0.9811 0.2892 0.2138; neighbours 1 W at 2.01 Å, 1 La at 2.35 Å, 2 Ba at 2.67–2.95 Å, 2 Sr at 3.00–3.29 Å
O ×1 at 0.9668 0.6888 0.7212; neighbours 1 W at 1.91 Å, 1 La at 2.42 Å, 1 Sr at 2.53 Å, 1 Ba at 2.83 Å
O ×1 at 0.0238 0.6864 0.2770; neighbours 1 W at 2.00 Å, 1 La at 2.34 Å, 1 Sr at 2.48 Å, 1 Ba at 2.76 Å
O ×1 at 0.2910 0.2325 0.9793; neighbours 1 W at 2.02 Å, 1 La at 2.38 Å, 3 Ba at 2.66–3.44 Å, 1 Sr at 2.73 Å
O ×1 at 0.2198 0.7755 0.0219; neighbours 1 W at 2.02 Å, 1 La at 2.37 Å, 3 Ba at 2.77–3.01 Å
O ×1 at 0.7107 0.2271 0.0209; neighbours 1 W at 2.03 Å, 1 La at 2.37 Å, 3 Ba at 2.65–3.48 Å, 1 Sr at 2.79 Å
O ×1 at 0.7799 0.7762 0.9770; neighbours 1 W at 2.01 Å, 1 La at 2.37 Å, 3 Ba at 2.78–3.03 Å
O ×1 at 0.1966 0.0198 0.7282; neighbours 1 W at 2.02 Å, 1 La at 2.32 Å, 2 Sr at 2.53–3.33 Å, 2 Ba at 2.86–3.45 Å
O ×1 at 0.8002 0.9796 0.7141; neighbours 1 W at 2.01 Å, 1 La at 2.36 Å, 2 Sr at 2.55–3.08 Å, 2 Ba at 2.96–3.58 Å
O ×1 at 0.1961 0.9702 0.2792; neighbours 1 W at 1.93 Å, 1 La at 2.44 Å, 2 Sr at 2.61–3.19 Å, 2 Ba at 2.94–3.52 Å
O ×1 at 0.7981 0.0297 0.2763; neighbours 1 W at 1.93 Å, 1 La at 2.40 Å, 2 Sr at 2.57–3.18 Å, 2 Ba at 2.97–3.43 Å
O ×1 at 0.4656 0.1994 0.7019; neighbours 1 W at 1.91 Å, 1 La at 2.43 Å, 1 Sr at 2.65 Å, 2 Ba at 3.01–3.12 Å
O ×1 at 0.5233 0.1992 0.3027; neighbours 1 W at 2.02 Å, 1 La at 2.34 Å, 1 Sr at 2.59 Å, 2 Ba at 3.00–3.10 Å
O ×1 at 0.5284 0.8033 0.7610; neighbours 1 W at 1.93 Å, 1 La at 2.42 Å, 2 Ba at 2.65–3.46 Å, 1 Sr at 2.67 Å
O ×1 at 0.4810 0.8050 0.2386; neighbours 1 W at 2.00 Å, 1 La at 2.36 Å, 2 Ba at 2.61–3.52 Å, 1 Sr at 2.62 Å
O ×1 at 0.2010 0.2814 0.5190; neighbours 1 W at 2.02 Å, 1 La at 2.35 Å, 2 Sr at 2.50–2.67 Å, 1 Ba at 3.08 Å
O ×1 at 0.2844 0.7264 0.4815; neighbours 1 W at 1.99 Å, 1 La at 2.34 Å, 1 Ba at 2.72 Å, 2 Sr at 2.77–3.07 Å
O ×1 at 0.7962 0.2858 0.4819; neighbours 1 W at 2.02 Å, 1 La at 2.36 Å, 2 Sr at 2.49–2.73 Å, 1 Ba at 3.04 Å
O ×1 at 0.7158 0.7268 0.5161; neighbours 1 W at 2.01 Å, 1 La at 2.32 Å, 2 Sr at 2.70–3.09 Å, 1 Ba at 2.71 Å
O ×1 at 0.3005 0.4799 0.7718; neighbours 1 W at 1.99 Å, 1 La at 2.35 Å, 1 Sr at 2.55 Å, 2 Ba at 2.88–3.24 Å
O ×1 at 0.6933 0.5204 0.7817; neighbours 1 W at 2.02 Å, 1 La at 2.34 Å, 1 Sr at 2.52 Å, 2 Ba at 2.89–3.19 Å
O ×1 at 0.3063 0.5296 0.2220; neighbours 1 W at 1.94 Å, 1 La at 2.42 Å, 1 Sr at 2.57 Å, 2 Ba at 2.92–3.17 Å
O ×1 at 0.7001 0.4700 0.2263; neighbours 1 W at 1.92 Å, 1 La at 2.42 Å, 1 Sr at 2.58 Å, 2 Ba at 2.94–3.24 Å
Volume 153.3 Å³ per formula unit, formation energy -3.009 eV/atom

### Cu4SiGe3O12
Space group Pmm2 (No. 25), 20 atoms in the conventional cell
Cell: a = 2.910 Å, b = 16.917 Å, c = 4.776 Å
Cu ×2 at 0.5000 0.6234 0.4943; neighbours 4 O at 1.93 Å
Cu ×2 at 0.5000 0.1251 0.4966; neighbours 4 O at 1.92 Å
Si ×1 at 0.0000 0.5000 0.0915; neighbours 4 O at 1.62–1.68 Å
Ge ×1 at 0.0000 0.0000 0.0683; neighbours 4 O at 1.73–1.77 Å
Ge ×2 at 0.0000 0.7492 0.9221; neighbours 4 O at 1.73–1.77 Å
O ×2 at 0.0000 0.5789 0.2825; neighbours 1 Si at 1.62 Å, 2 Cu at 1.93 Å
O ×2 at 0.0000 0.0837 0.2774; neighbours 1 Ge at 1.73 Å, 2 Cu at 1.92 Å
O ×2 at 0.0000 0.6660 0.7110; neighbours 1 Ge at 1.73 Å, 2 Cu at 1.93 Å
O ×2 at 0.0000 0.1665 0.7158; neighbours 1 Ge at 1.73 Å, 2 Cu at 1.92 Å
O ×1 at 0.5000 0.5000 0.9176; neighbours 2 Si at 1.68 Å
O ×1 at 0.5000 0.0000 0.8582; neighbours 2 Ge at 1.77 Å
O ×2 at 0.5000 0.7486 0.1324; neighbours 2 Ge at 1.77 Å
Volume 235.1 Å³ per formula unit, formation energy -1.694 eV/atom